Relaxed crystal structure (computed, ±0.03 eV/atom)

### LiMnPO4
Space group Pna2_1 (No. 33), 84 atoms in the conventional cell
Cell: a = 19.641 Å, b = 8.003 Å, c = 5.918 Å
Li ×4 at 0.5087 0.7630 0.5827
Li ×4 at 0.3240 0.2440 0.3529
Li ×4 at 0.3418 0.7557 0.6593
Mn ×4 at 0.4290 0.5036 0.8114
Mn ×4 at 0.4011 0.9465 0.1461
Mn ×4 at 0.2664 0.0425 0.7882
P ×4 at 0.4291 0.0852 0.6592
P ×4 at 0.4074 0.5662 0.2898
P ×4 at 0.2597 0.4272 0.7753
O ×4 at 0.4963 0.9916 0.6391
O ×4 at 0.4652 0.4405 0.2445
O ×4 at 0.4207 0.6627 0.5116
O ×4 at 0.4089 0.6912 0.0916
O ×4 at 0.4381 0.2463 0.7983
O ×4 at 0.3992 0.1163 0.4251
O ×4 at 0.3776 0.9729 0.7927
O ×4 at 0.3388 0.4775 0.3035
O ×4 at 0.3227 0.5350 0.8001
O ×4 at 0.2936 0.0326 0.1428
O ×4 at 0.2703 0.8751 0.5047
O ×4 at 0.2268 0.7685 0.1350
Volume 77.5 Å³ per formula unit, formation energy -2.536 eV/atom

Relaxed crystal structures

LiMnPO4
Space group P2_1/c (No. 14), 56 atoms in the conventional cell
Cell: a = 7.840 Å, b = 4.775 Å, c = 17.427 Å, β = 92.63 °
Li ×4 at 0.8620 0.1931 0.7838; neighbours 5 O at 1.93–2.23 Å
Li ×4 at 0.6221 0.6034 0.5391; neighbours 4 O at 1.87–2.02 Å
Mn ×4 at 0.9065 0.1910 0.6068; neighbours 5 O at 2.00–2.27 Å
Mn ×4 at 0.5261 0.6362 0.8385; neighbours 6 O at 2.06–2.62 Å
P ×4 at 0.7485 0.7526 0.6874; neighbours 4 O at 1.53–1.56 Å
P ×4 at 0.7493 0.1019 0.9207; neighbours 4 O at 1.52–1.56 Å
O ×4 at 0.9237 0.8888 0.7042; neighbours 1 P at 1.54 Å, 2 Li at 1.93–2.08 Å, 1 Mn at 2.23 Å
O ×4 at 0.7994 0.1716 0.0044; neighbours 1 P at 1.53 Å, 1 Li at 2.02 Å, 1 Mn at 2.05 Å
O ×4 at 0.8843 0.9306 0.8815; neighbours 1 P at 1.52 Å, 1 Mn at 2.00 Å, 1 Li at 2.11 Å
O ×4 at 0.6856 0.8843 0.6093; neighbours 1 P at 1.56 Å, 1 Li at 1.87 Å, 2 Mn at 2.27 Å
O ×4 at 0.7527 0.4326 0.6832; neighbours 1 P at 1.53 Å, 2 Mn at 2.17–2.62 Å, 1 Li at 2.23 Å
O ×4 at 0.7185 0.3579 0.8697; neighbours 1 P at 1.52 Å, 1 Mn at 2.06 Å, 1 Li at 2.07 Å
O ×4 at 0.6210 0.8562 0.7456; neighbours 1 P at 1.54 Å, 2 Mn at 2.10–2.26 Å
O ×4 at 0.5821 0.9270 0.9265; neighbours 1 P at 1.56 Å, 2 Li at 1.93–1.98 Å, 1 Mn at 2.10 Å
Volume 81.4 Å³ per formula unit, formation energy -2.537 eV/atom

---

Li5Mn4P8O28
Space group P1 (No. 1), 90 atoms in the conventional cell
Cell: a = 9.534 Å, b = 9.658 Å, c = 10.888 Å, α = 100.08 °, β = 90.19 °, γ = 90.11 °
Li: neighbours 4 to 5 O at 1.79–2.39 Å
Mn: neighbours 5 to 6 O at 1.87–2.63 Å
P: neighbours 4 O at 1.46–1.61 Å
O: neighbours 1 to 2 P at 1.46–1.61 Å, 0 to 2 Li at 1.79–2.39 Å, 0 to 2 Mn at 1.87–2.63 Å
Volume 493.5 Å³ per formula unit, formation energy -2.459 eV/atom

Crystal structures of LiMnP2O8 (±7 meV/atom)

A) Cc, 144.6 Å³ per formula unit, relative energy 75 meV/atom; a = 9.042 Å, b = 8.177 Å, c = 8.755 Å, β = 116.7 °
   Li: 4 O at 1.80–2.15 Å
   Mn: 6 O at 1.82–1.91 Å
   P: 4 O at 1.47–1.59 Å
   O: 1 P at 1.47–1.59 Å, 0 to 1 Mn at 1.82–1.91 Å, 0 to 1 Li at 1.80–2.15 Å
B) P2_1/c, 121.2 Å³ per formula unit, relative energy 50 meV/atom; a = 4.716 Å, b = 8.311 Å, c = 7.664 Å, β = 126.2 °
   Li: 6 O at 1.95–2.26 Å
   Mn: 6 O at 1.85–1.91 Å
   P: 4 O at 1.53–1.55 Å
   O: 1 P at 1.53–1.55 Å, 0 to 1 Mn at 1.85–1.91 Å, 0 to 1 Li at 1.95–2.26 Å
C) P2_1/c, 124.0 Å³ per formula unit, relative energy 0 meV/atom; a = 4.679 Å, b = 16.965 Å, c = 7.455 Å, β = 123.1 °
   Li: 5 O at 1.87–2.30 Å
   Mn: 6 O at 1.84–1.96 Å
   P: 4 O at 1.47–1.66 Å
   O: 1 P at 1.47–1.66 Å, 0 to 1 Mn at 1.84–1.96 Å, 0 to 1 Li at 1.87–2.30 Å, 0 to 1 O at 1.48 Å
D) C2/c, 130.1 Å³ per formula unit, relative energy 60 meV/atom; a = 8.751 Å, b = 4.664 Å, c = 12.992 Å, β = 101.0 °
   Li: 4 O at 1.97–2.00 Å
   Mn: 6 O at 1.85–1.92 Å
   P: 4 O at 1.51–1.55 Å
   O: 1 P at 1.51–1.55 Å, 0 to 1 Mn at 1.85–1.92 Å, 0 to 1 Li at 1.97–2.00 Å